Crystal structures (computed, ±3 kJ/mol per atom)

### MgTi3V5O16
Space group P1 (No. 1), 25 atoms in the conventional cell
Cell: a = 5.783 Å, b = 5.811 Å, c = 9.617 Å, α = 80.60 °, β = 81.47 °, γ = 61.23 °
Mg ×1; neighbours 6 O at 2.00–2.17 Å
Ti ×1; neighbours 6 O at 1.73–2.31 Å, 1 Ti at 2.89 Å, 1 V at 2.90 Å
Ti ×1; neighbours 6 O at 1.82–2.18 Å, 1 V at 2.83 Å, 1 Ti at 2.89 Å
Ti ×1; neighbours 6 O at 1.83–2.20 Å, 3 V at 2.81–2.88 Å
V ×1; neighbours 4 O at 1.74–1.87 Å
V ×1; neighbours 6 O at 1.70–2.21 Å, 2 Ti at 2.83–2.90 Å
V ×1; neighbours 6 O at 1.89–2.11 Å, 1 Ti at 2.88 Å
V ×1; neighbours 6 O at 1.93–2.08 Å, 1 V at 2.80 Å, 1 Ti at 2.81 Å
V ×1; neighbours 6 O at 1.71–2.23 Å, 1 V at 2.80 Å, 1 Ti at 2.81 Å
O ×1; neighbours 2 V at 1.87–2.03 Å, 1 Mg at 2.08 Å, 1 Ti at 2.20 Å
O ×1; neighbours 1 V at 1.74 Å, 2 Ti at 2.08–2.18 Å
O ×1; neighbours 2 Ti at 1.92–1.96 Å, 1 V at 1.93 Å
O ×1; neighbours 2 Ti at 1.99–2.01 Å, 1 V at 2.01 Å, 1 Mg at 2.17 Å
O ×1; neighbours 1 Ti at 1.89 Å, 2 V at 1.93 Å
O ×1; neighbours 2 V at 1.83–2.08 Å, 1 Mg at 2.09 Å, 1 Ti at 2.17 Å
O ×1; neighbours 1 Ti at 1.73 Å, 1 Mg at 2.04 Å, 1 V at 2.21 Å
O ×1; neighbours 1 Ti at 1.82 Å, 1 V at 2.00 Å, 1 Mg at 2.00 Å
O ×1; neighbours 2 Ti at 1.88–1.93 Å, 1 V at 1.99 Å
O ×1; neighbours 3 V at 1.83–2.23 Å, 1 Mg at 2.12 Å
O ×1; neighbours 1 Ti at 1.84 Å, 2 V at 1.94–2.05 Å
O ×1; neighbours 1 Ti at 1.83 Å, 2 V at 1.93–2.06 Å
O ×1; neighbours 2 V at 1.95 Å, 1 Ti at 1.95 Å
O ×1; neighbours 2 V at 1.70–2.01 Å, 1 Ti at 2.31 Å
O ×1; neighbours 3 V at 1.71–2.11 Å
O ×1; neighbours 2 V at 1.89–1.92 Å, 1 Ti at 2.05 Å
Volume 278.6 Å³ per formula unit, formation energy -6578 kJ/mol

### SiO2
Space group I4_1/amd (No. 141), 192 atoms in the conventional cell
Cell: a = 10.261 Å, c = 34.290 Å
Si ×16; neighbours 4 O at 1.60 Å
Si ×16; neighbours 4 O at 1.60 Å
Si ×16; neighbours 4 O at 1.59–1.61 Å
Si ×16; neighbours 4 O at 1.60 Å
O ×32; neighbours 2 Si at 1.61 Å
O ×32; neighbours 2 Si at 1.60 Å
O ×16; neighbours 2 Si at 1.60 Å
O ×8; neighbours 2 Si at 1.60 Å
O ×16; neighbours 2 Si at 1.59 Å
O ×8; neighbours 2 Si at 1.60 Å
O ×16; neighbours 2 Si at 1.61 Å
Volume 56.4 Å³ per formula unit, formation energy -914 kJ/mol

### CrFe3Sb2P6O24
Space group R3 (No. 146), 108 atoms in the conventional cell
Cell: a = 8.514 Å, c = 22.059 Å
Cr ×3; neighbours 6 O at 1.96 Å
Fe ×3; neighbours 6 O at 1.87–2.13 Å
Fe ×3; neighbours 6 O at 1.98–2.01 Å
Fe ×3; neighbours 6 O at 1.87–2.13 Å
Sb ×3; neighbours 3 O at 2.05 Å
Sb ×3; neighbours 3 O at 2.06 Å
P ×9; neighbours 4 O at 1.50–1.59 Å
P ×9; neighbours 4 O at 1.50–1.59 Å
O ×9; neighbours 1 P at 1.50 Å, 1 Fe at 1.98 Å
O ×9; neighbours 1 P at 1.59 Å, 1 Sb at 2.05 Å, 1 Fe at 2.13 Å
O ×9; neighbours 1 P at 1.50 Å, 1 Cr at 1.96 Å
O ×9; neighbours 1 P at 1.51 Å, 1 Fe at 2.01 Å
O ×9; neighbours 1 P at 1.52 Å, 1 Fe at 1.87 Å
O ×9; neighbours 1 P at 1.51 Å, 1 Cr at 1.97 Å
O ×9; neighbours 1 P at 1.59 Å, 1 Sb at 2.06 Å, 1 Fe at 2.13 Å
O ×9; neighbours 1 P at 1.52 Å, 1 Fe at 1.87 Å
Volume 461.6 Å³ per formula unit, formation energy -7604 kJ/mol